Coordination of Al by I alone, 28 crystal sites (computed)

| neighbours | share |
| --- | --- |
| 4 | 39% |
| 6 | 61% |

Crystal structure (±0.05 eV/atom)

### AlH6IO4
Space group C2/c (No. 15), 48 atoms in the conventional cell
Cell: a = 9.551 Å, b = 13.671 Å, c = 5.182 Å, β = 122.18 °
Al ×4; neighbours 6 O at 1.84–1.96 Å
H ×8; neighbours 1 O at 0.96 Å
H ×8; neighbours 1 O at 0.97 Å
H ×8; neighbours 1 O at 0.98 Å
I ×4
O ×8; neighbours 1 H at 0.96 Å, 2 Al at 1.84 Å
O ×8; neighbours 2 H at 0.97 Å, 1 Al at 1.96 Å
Volume 143.2 Å³ per formula unit, formation energy -1.502 eV/atom